Polymorphs of Mg14VFe (computed, ±7 meV/atom)

1) Amm2, 336.0 Å³ per formula unit, relative energy 0 meV/atom
   Mg: 8 to 12 Mg at 2.98–3.23 Å, 0 to 2 V at 2.95–3.18 Å, 0 to 2 Fe at 2.94–3.16 Å
   V: 10 Mg at 2.95–3.18 Å, 2 Fe at 3.09 Å
   Fe: 10 Mg at 2.94–3.16 Å, 2 V at 3.09 Å

2) P-6m2, 336.6 Å³ per formula unit, relative energy 8 meV/atom
   Mg: 10 to 12 Mg at 3.00–3.25 Å, 0 to 2 Fe at 3.00–3.12 Å, 0 to 2 V at 3.06–3.12 Å
   V: 12 Mg at 3.06–3.12 Å
   Fe: 12 Mg at 3.00–3.12 Å